Polymorphs of Nd12Si5Se28 (computed, machine-learned potential, ±30 kJ/mol)

a) P3, 1127.7 Å³ per formula unit, relative energy 68.9 kJ/mol; a = 10.446 Å, c = 23.867 Å
   Nd: 8 Se at 2.84–3.73 Å
   Si: 4 to 6 Se at 2.20–2.63 Å
   Se: 0 to 1 Si at 2.20–2.63 Å, 3 to 4 Nd at 2.84–3.73 Å
b) P1, 1122.6 Å³ per formula unit, relative energy 0.0 kJ/mol; a = 10.438 Å, b = 11.910 Å, c = 12.005 Å, α = 119.7 °, β = 115.8 °, γ = 90.0 °
   Nd: 8 Se at 2.85–3.61 Å
   Si: 4 to 6 Se at 2.23–2.56 Å
   Se: 0 to 1 Si at 2.23–2.56 Å, 3 to 4 Nd at 2.85–3.61 Å

---

Crystal structure (±0.7 kcal/mol per atom)

### NdSeF
Space group P4/nmm (No. 129), 6 atoms in the conventional cell, origin choice 2
Cell: a = 3.998 Å, c = 7.068 Å
Nd ×2 at 0.7500 0.7500 0.7820; neighbours 4 F at 2.52 Å, 5 Se at 2.98–3.03 Å
Se ×2 at 0.2500 0.2500 0.6466; neighbours 5 Nd at 2.98–3.03 Å
F ×2 at 0.7500 0.2500 0.0000; neighbours 4 Nd at 2.52 Å
Volume 56.5 Å³ per formula unit, formation energy -222 kcal/mol

---

Selenides of Nd (±0.03 eV per atom of the compound)

| compound | Se per Nd | formation energy per Nd (eV) | formation energy per Se (eV) |
| --- | --- | --- | --- |
| NdSe | 1.00 | -4.32 | -4.32 |
| Nd3Se4 | 1.33 | -5.19 | -3.90 |
| Nd2Se3 | 1.50 | -5.51 | -3.68 |
| NdSe2 | 2.00 | -5.75 | -2.88 |

2 Nd3Se4 + Se -> 3 Nd2Se3: -1.91 ± 0.6 eV, or -1.91 per Se
Nd2Se3 + Se → 2 NdSe2: -0.48 ± 0.2 eV, or -0.48 per Se

---

Lowest-energy products of mixtures of solids, 0 K

Nd2Se3 + ZnSe: no products of lower energy found
NiO + CaO: no products of lower energy found
Tl2Te3 + 3 Ni ⟶ Ni3Te2 + Tl2Te   -1.25 ± 0.3 eV
CrO3 + 2 Pr ⟶ Cr + Pr2O3   -12.55 ± 0.12 eV
14 NiS + 28 CoS ⟶ 2 Co9S8 + 3 Ni3S2 + 5 Co2NiS4   -6.37 ± 0.9 eV
NdF3 + LaF3: no products of lower energy found
TiCl4 + WCl6: no products of lower energy found
2 SiO2 + Rb2O ⟶ Rb2Si2O5   -3.28 ± 0.15 eV